Relaxed crystal structure (calculated, machine-learned potential, ±0.03 eV per atom)

### K4MgV4O10
Space group P1 (No. 1), 19 atoms in the conventional cell
Cell: a = 6.092 Å, b = 7.544 Å, c = 7.778 Å, α = 109.40 °, β = 92.21 °, γ = 109.49 °
K ×1 at 0.6667 0.1342 0.8874
K ×1 at 0.2140 0.7509 0.8911
K ×1 at 0.1567 0.1019 0.6530
K ×1 at 0.9354 0.6086 0.3159
Mg ×1 at 0.4432 0.5887 0.4893
V ×1 at 0.0717 0.0712 0.2084
V ×1 at 0.5247 0.9069 0.3687
V ×1 at 0.2934 0.3958 0.0851
V ×1 at 0.6746 0.6312 0.8450
O ×1 at 0.8210 0.0454 0.3927
O ×1 at 0.4177 0.8579 0.5702
O ×1 at 0.2737 0.9535 0.2794
O ×1 at 0.2646 0.1313 0.0148
O ×1 at 0.1833 0.3550 0.3151
O ×1 at 0.8073 0.8773 0.0096
O ×1 at 0.7268 0.5929 0.6209
O ×1 at 0.5221 0.6445 0.2615
O ×1 at 0.5034 0.4242 0.8944
O ×1 at 0.0676 0.4286 0.9913
Volume 313.4 Å³ per formula unit, formation energy -42.52 eV per formula unit

Relaxed crystal structures (±0.7 kcal/mol per atom)

K4MgV6O16
Space group P1 (No. 1), 27 atoms in the conventional cell
Cell: a = 5.975 Å, b = 8.321 Å, c = 8.876 Å, α = 91.24 °, β = 95.21 °, γ = 93.16 °
K ×1 at 0.8758 0.8101 0.3170
K ×1 at 0.8163 0.3427 0.1699
K ×1 at 0.8365 0.7216 0.8892
K ×1 at 0.8502 0.1275 0.7279
Mg ×1 at 0.6094 0.5036 0.5056
V ×1 at 0.3971 0.6469 0.1339
V ×1 at 0.3165 0.8445 0.6313
V ×1 at 0.4634 0.3774 0.8339
V ×1 at 0.3142 0.1352 0.3708
V ×1 at 0.3874 0.0187 0.9973
V ×1 at 0.1564 0.4567 0.5547
O ×1 at 0.9071 0.4845 0.4483
O ×1 at 0.1138 0.0114 0.9691
O ×1 at 0.4194 0.9766 0.4915
O ×1 at 0.4991 0.5196 0.9982
O ×1 at 0.0405 0.1101 0.3416
O ×1 at 0.1837 0.3636 0.7505
O ×1 at 0.1173 0.6363 0.1267
O ×1 at 0.0430 0.8544 0.6351
O ×1 at 0.3737 0.3235 0.4646
O ×1 at 0.3695 0.6433 0.5875
O ×1 at 0.4526 0.9004 0.8013
O ×1 at 0.5140 0.8384 0.0977
O ×1 at 0.5474 0.1926 0.9235
O ×1 at 0.4316 0.1289 0.2052
O ×1 at 0.6735 0.4340 0.7244
O ×1 at 0.5212 0.5974 0.3035
Volume 438.6 Å³ per formula unit, formation energy -1511 kcal/mol

K4MgV6O16
Space group P1 (No. 1), 27 atoms in the conventional cell
Cell: a = 5.799 Å, b = 8.831 Å, c = 8.872 Å, α = 87.05 °, β = 73.49 °, γ = 85.27 °
K ×1 at 0.8221 0.3420 0.1788
K ×1 at 0.9533 0.1598 0.7786
K ×1 at 0.7384 0.8424 0.2596
K ×1 at 0.7644 0.6459 0.7594
Mg ×1 at 0.5981 0.1894 0.5728
V ×1 at 0.2661 0.1441 0.3716
V ×1 at 0.3593 0.6235 0.1376
V ×1 at 0.3297 0.8596 0.6379
V ×1 at 0.3681 0.3712 0.8662
V ×1 at 0.3348 0.0015 0.9896
V ×1 at 0.3761 0.4962 0.4991
O ×1 at 0.0877 0.5062 0.5522
O ×1 at 0.0428 0.0247 0.0338
O ×1 at 0.4924 0.4845 0.9890
O ×1 at 0.4257 0.0199 0.5045
O ×1 at 0.0748 0.3914 0.8937
O ×1 at 0.0351 0.8690 0.6877
O ×1 at 0.9596 0.1617 0.4598
O ×1 at 0.0684 0.6113 0.1965
O ×1 at 0.5246 0.4026 0.6562
O ×1 at 0.4911 0.5759 0.2849
O ×1 at 0.4362 0.8071 0.0766
O ×1 at 0.3842 0.0998 0.1751
O ×1 at 0.4290 0.8849 0.7975
O ×1 at 0.4707 0.1633 0.8380
O ×1 at 0.4659 0.6942 0.5536
O ×1 at 0.4439 0.2921 0.4140
Volume 434.0 Å³ per formula unit, formation energy -1511 kcal/mol

KMgV5O22
Space group P-1 (No. 2), 58 atoms in the conventional cell
Cell: a = 9.860 Å, b = 9.863 Å, c = 10.518 Å, α = 101.46 °, β = 108.84 °, γ = 116.31 °
K ×2 at 0.9327 0.1519 0.9037
Mg ×2 at 0.6843 0.9139 0.2828
V ×2 at 0.1302 0.5405 0.7845
V ×2 at 0.9020 0.2135 0.5297
V ×2 at 0.3942 0.8360 0.7565
V ×2 at 0.1635 0.5060 0.4906
V ×2 at 0.9233 0.1762 0.2314
O ×2 at 0.1112 0.6074 0.3628
O ×2 at 0.3298 0.9077 0.6001
O ×2 at 0.9003 0.3550 0.3883
O ×2 at 0.6864 0.0477 0.1605
O ×2 at 0.9158 0.3083 0.1378
O ×2 at 0.1356 0.4476 0.8936
O ×2 at 0.9052 0.1208 0.6391
O ×2 at 0.3539 0.7005 0.8508
O ×2 at 0.1389 0.4033 0.6269
O ×2 at 0.9320 0.1009 0.3905
O ×2 at 0.5977 0.9628 0.8381
O ×2 at 0.3701 0.6641 0.6027
O ×2 at 0.1617 0.3602 0.3740
O ×2 at 0.9545 0.0559 0.1335
O ×2 at 0.4295 0.8278 0.3834
O ×2 at 0.3358 0.7678 0.2485
O ×2 at 0.4049 0.7523 0.1651
O ×2 at 0.6708 0.7468 0.3898
O ×2 at 0.6516 0.7082 0.0944
O ×2 at 0.5421 0.5965 0.3011
O ×2 at 0.4917 0.4994 0.3586
O ×2 at 0.6660 0.7069 0.9849
Volume 397.1 Å³ per formula unit, formation energy -1073 kcal/mol